Relaxed crystal structures (computed, ±0.05 eV per atom)

Li2MnSiO4
Space group Pmn2_1 (No. 31), 16 atoms in the conventional cell
Cell: a = 6.297 Å, b = 5.330 Å, c = 4.939 Å
Li ×4 at 0.2509 0.1687 0.4426; neighbours 4 O at 1.93–1.99 Å
Mn ×2 at 0.0000 0.6698 0.4392; neighbours 4 O at 2.05–2.08 Å
Si ×2 at 0.0000 0.3204 0.9503; neighbours 4 O at 1.63 Å
O ×2 at 0.0000 0.3122 0.2807; neighbours 1 Si at 1.63 Å, 2 Li at 1.93 Å, 1 Mn at 2.06 Å
O ×2 at 0.0000 0.6161 0.8563; neighbours 1 Si at 1.64 Å, 2 Li at 1.99 Å, 1 Mn at 2.08 Å
O ×4 at 0.2121 0.1789 0.8366; neighbours 1 Si at 1.63 Å, 2 Li at 1.94–1.96 Å, 1 Mn at 2.05 Å
Volume 82.9 Å³ per formula unit, formation energy -21.54 eV per formula unit

Ba2PdN2
Space group I4/mmm (No. 139), 10 atoms in the conventional cell
Cell: a = 4.063 Å, c = 13.280 Å
Ba ×4 at 0.0000 0.0000 0.6456; neighbours 5 N at 2.78–2.87 Å
Pd ×2 at 0.5000 0.5000 0.5000; neighbours 2 N at 1.93 Å
N ×4 at 0.5000 0.5000 0.6450; neighbours 1 Pd at 1.93 Å, 5 Ba at 2.78–2.87 Å
Volume 109.6 Å³ per formula unit, formation energy -1.72 eV per formula unit

Zn2SiO4
Space group P2_1/c (No. 14), 28 atoms in the conventional cell
Cell: a = 5.469 Å, b = 7.756 Å, c = 9.023 Å, β = 121.76 °
Zn ×4 at 0.2612 0.8778 0.4034; neighbours 4 O at 1.95 Å
Zn ×4 at 0.6353 0.4982 0.6891; neighbours 4 O at 1.95–2.07 Å
Si ×4 at 0.1237 0.2440 0.4600; neighbours 4 O at 1.63 Å
O ×4 at 0.2556 0.4385 0.4915; neighbours 1 Si at 1.63 Å, 2 Zn at 1.95–2.07 Å
O ×4 at 0.7933 0.2360 0.2915; neighbours 1 Si at 1.64 Å, 2 Zn at 1.96–2.02 Å
O ×4 at 0.3291 0.1280 0.4189; neighbours 1 Si at 1.63 Å, 2 Zn at 1.95 Å
O ×4 at 0.1144 0.1535 0.6203; neighbours 1 Si at 1.63 Å, 2 Zn at 1.95–1.97 Å
Volume 81.4 Å³ per formula unit, formation energy -16.32 eV per formula unit

CdSO4
Space group Pm (No. 6), 12 atoms in the conventional cell
Cell: a = 4.524 Å, b = 7.508 Å, c = 4.780 Å, β = 115.15 °
Cd ×2 at 0.0660 0.7499 0.0344; neighbours 6 O at 2.27–2.38 Å
S ×1 at 0.7893 0.0000 0.3669; neighbours 4 O at 1.47–1.49 Å
S ×1 at 0.3753 0.5000 0.6239; neighbours 4 O at 1.46–1.49 Å
O ×2 at 0.2183 0.6629 0.6600; neighbours 1 S at 1.46 Å, 1 Cd at 2.27 Å
O ×2 at 0.6141 0.8368 0.2189; neighbours 1 S at 1.47 Å, 1 Cd at 2.34 Å
O ×1 at 0.0994 0.0000 0.3278; neighbours 1 S at 1.49 Å, 2 Cd at 2.31 Å
O ×1 at 0.8650 0.0000 0.7012; neighbours 1 S at 1.48 Å, 2 Cd at 2.38 Å
O ×1 at 0.7247 0.5000 0.8501; neighbours 1 S at 1.49 Å, 2 Cd at 2.35 Å
O ×1 at 0.3498 0.5000 0.3031; neighbours 1 S at 1.49 Å, 2 Cd at 2.33 Å
Volume 73.5 Å³ per formula unit, formation energy -9.74 eV per formula unit


MgMn3FeO8
Space group R3m (No. 160), 39 atoms in the conventional cell
Cell: a = 5.692 Å, c = 21.972 Å
Mg ×3 at 0.3333 0.6667 0.0958
Mn ×9 at 0.6723 0.8361 0.3243
Fe ×3 at 0.3333 0.6667 0.2265
O ×3 at 0.0000 0.0000 0.2785
O ×9 at 0.1808 0.8192 0.0379
O ×9 at 0.0224 0.5112 0.2731
O ×3 at 0.6667 0.3333 0.0345
Volume 205.5 Å³ per formula unit, formation energy -19.54 eV per formula unit

---

Fe4Bi2O9
Space group Pbam (No. 55), 30 atoms in the conventional cell
Cell: a = 7.979 Å, b = 8.391 Å, c = 5.989 Å
Fe ×4 at 0.5000 0.0000 0.2579
Fe ×4 at 0.3517 0.6646 0.5000
Bi ×4 at 0.1767 0.8261 0.0000
O ×2 at 0.0000 0.0000 0.5000
O ×8 at 0.3672 0.7952 0.2410
O ×4 at 0.1321 0.5956 0.5000
O ×4 at 0.1500 0.5714 0.0000
Volume 200.5 Å³ per formula unit, formation energy -23.07 eV per formula unit

---

FeCl3
Space group C2/m (No. 12), 16 atoms in the conventional cell
Cell: a = 15.153 Å, b = 3.447 Å, c = 7.231 Å, β = 104.21 °
Fe ×4 at 0.6465 0.5000 0.8152
Cl ×4 at 0.9988 0.0000 0.2488
Cl ×4 at 0.8304 0.5000 0.9371
Cl ×4 at 0.8275 0.5000 0.3888
Volume 91.5 Å³ per formula unit, formation energy -4.03 eV per formula unit

---

Mo2WTe6
Space group P-6m2 (No. 187), 9 atoms in the conventional cell
Cell: a = 3.509 Å, c = 30.750 Å
Te ×2 at 0.0000 0.0000 0.5589
Te ×2 at 0.3333 0.6667 0.2136
Te ×2 at 0.3333 0.6667 0.6690
Mo ×2 at 0.0000 0.0000 0.2723
W ×1 at 0.3333 0.6667 0.5000
Volume 327.9 Å³ per formula unit, formation energy -2.17 eV per formula unit

---

BeCN2
Space group I-42d (No. 122), 16 atoms in the conventional cell
Cell: a = 3.737 Å, c = 6.940 Å
Be ×4 at 0.5000 0.5000 0.5000
C ×4 at 0.5000 0.5000 0.0000
N ×8 at 0.7951 0.7500 0.6250
Volume 24.2 Å³ per formula unit, formation energy -1.88 eV per formula unit
Same arrangement of atoms: ZnSiP2, GaFeN2, CdSnSb2, MnSiAs2

---

NaMg6La
Space group Amm2 (No. 38), 16 atoms in the conventional cell
Cell: a = 5.235 Å, b = 6.604 Å, c = 12.253 Å
Na ×2 at 0.0000 0.5000 0.1489
La ×2 at 0.5000 0.5000 0.3185
Mg ×4 at 0.5000 0.7611 0.0709
Mg ×2 at 0.5000 0.0000 0.3516
Mg ×4 at 0.0000 0.2556 0.4241
Mg ×2 at 0.0000 0.0000 0.1900
Volume 211.8 Å³ per formula unit, formation energy 0.48 eV per formula unit